Relaxed crystal structure (computed, from a machine-learned potential, ±1.2 kcal/mol per atom)

Sm3Pd20P6
Space group Fm-3m (No. 225), 116 atoms in the conventional cell
Cell: a = 12.134 Å
Sm ×8 at 0.7500 0.2500 0.2500; neighbours 16 Pd at 2.84–3.31 Å
Sm ×4 at 0.0000 0.0000 0.5000; neighbours 12 Pd at 2.98 Å, 6 P at 3.19 Å
P ×24 at 0.7627 0.0000 0.0000; neighbours 8 Pd at 2.37–2.47 Å, 1 Sm at 3.19 Å
Pd ×32 at 0.8851 0.8851 0.8851; neighbours 3 P at 2.47 Å, 9 Pd at 2.79–3.01 Å, 1 Sm at 2.84 Å
Pd ×48 at 0.5000 0.1734 0.1734; neighbours 2 P at 2.37 Å, 9 Pd at 2.63–3.01 Å, 3 Sm at 2.98–3.31 Å
Volume 446.6 Å³ per formula unit, formation energy -513 kcal/mol


Relaxed crystal structure (±3 kJ/mol per atom)

Pr6Si4S17
Space group P-1 (No. 2), 54 atoms in the conventional cell
Cell: a = 8.857 Å, b = 9.888 Å, c = 14.148 Å, α = 82.13 °, β = 86.99 °, γ = 89.58 °
Pr ×2 at 0.6711 0.5862 0.6585
Pr ×2 at 0.1060 0.3841 0.8168
Pr ×2 at 0.5517 0.2605 0.9995
Pr ×2 at 0.6282 0.9325 0.3253
Pr ×2 at 0.9805 0.2311 0.5405
Pr ×2 at 0.0829 0.0801 0.1662
Si ×2 at 0.7704 0.5613 0.9017
Si ×2 at 0.7501 0.4979 0.4156
Si ×2 at 0.7258 0.9409 0.6060
Si ×2 at 0.2510 0.0594 0.9225
S ×2 at 0.7422 0.1164 0.1498
S ×2 at 0.3415 0.0018 0.0574
S ×2 at 0.9940 0.6279 0.8859
S ×2 at 0.7029 0.6910 0.4595
S ×2 at 0.2980 0.9109 0.3015
S ×2 at 0.2475 0.6162 0.1676
S ×2 at 0.0124 0.4938 0.6229
S ×2 at 0.3098 0.6366 0.4612
S ×2 at 0.8160 0.0186 0.4670
S ×2 at 0.6450 0.4674 0.2915
S ×2 at 0.1040 0.2019 0.3451
S ×2 at 0.0390 0.1479 0.9523
S ×2 at 0.9285 0.8560 0.2783
S ×2 at 0.3851 0.2130 0.8383
S ×2 at 0.6338 0.7178 0.8328
S ×2 at 0.5159 0.8447 0.6043
S ×2 at 0.6779 0.5186 0.0444
Volume 612.8 Å³ per formula unit, formation energy −4513 kJ/mol